## Crystal structure (calculated, machine-learned potential, ±0.05 eV per atom)

Dy2Fe17C3
Space group R-3m (No. 166), 66 atoms in the conventional cell
Cell: a = 8.637 Å, c = 12.494 Å
Dy ×6 at 0.6667 0.3333 0.9910; neighbours 3 C at 2.50 Å, 19 Fe at 3.08–3.32 Å, 1 Dy at 3.94 Å
Fe ×9 at 0.1667 0.8333 0.8333; neighbours 10 Fe at 2.44–2.65 Å, 2 Dy at 3.32 Å
Fe ×18 at 0.6168 0.9501 0.6667; neighbours 1 C at 1.87 Å, 10 Fe at 2.44–2.72 Å, 2 Dy at 3.12 Å
Fe ×18 at 0.4966 0.5034 0.8464; neighbours 1 C at 1.92 Å, 9 Fe at 2.47–2.68 Å, 3 Dy at 3.12–3.32 Å
Fe ×6 at 0.6667 0.3333 0.2376; neighbours 13 Fe at 2.39–2.72 Å, 1 Dy at 3.08 Å
C ×9 at 0.8333 0.1667 0.6667; neighbours 4 Fe at 1.87–1.92 Å, 2 Dy at 2.50 Å
Volume 269.1 Å³ per formula unit, formation energy -1.28 eV per formula unit
Same arrangement of atoms: Y2Fe17C3, Ho2Fe17C3, Tb2Fe17C3, Nd2Fe17C3